Relaxed crystal structure (computed, ±0.05 eV per atom)

NdDy3
Space group P6_3/mmc (No. 194), 8 atoms in the conventional cell
Cell: a = 7.137 Å, c = 5.689 Å
Nd ×2 at 0.6667 0.3333 0.2500; neighbours 12 Dy at 3.52–3.57 Å, 6 Nd at 5.01 Å
Dy ×6 at 0.8343 0.1657 0.7500; neighbours 8 Dy at 3.51–3.59 Å, 4 Nd at 3.52–3.57 Å
Volume 125.5 Å³ per formula unit, formation energy 0.04 eV per formula unit
Same arrangement of atoms: AcSc3, YbCd3